Relaxed crystal structure (calculated, from a machine-learned potential, ±3 kJ/mol per atom)

### Mg2Dy3CrS8
Space group R-3m (No. 166), 42 atoms in the conventional cell
Cell: a = 7.726 Å, c = 18.550 Å
Dy ×9 at 0.1667 0.8333 0.3333; neighbours 6 S at 2.67–2.71 Å
Mg ×6 at 0.3333 0.6667 0.5419; neighbours 4 S at 2.40–2.49 Å
Cr ×3 at 0.0000 0.0000 0.5000; neighbours 6 S at 2.51 Å
S ×18 at 0.1535 0.8465 0.5773; neighbours 1 Mg at 2.49 Å, 1 Cr at 2.51 Å, 2 Dy at 2.71 Å
S ×6 at 0.0000 0.0000 0.2542; neighbours 1 Mg at 2.40 Å, 3 Dy at 2.67 Å
Volume 319.6 Å³ per formula unit, formation energy -2541 kJ/mol